Relaxed crystal structure (calculated, from a machine-learned potential, ±0.7 kcal/mol per atom)

CoZr6I14
Space group Cmce (No. 64), 84 atoms in the conventional cell
Cell: a = 15.891 Å, b = 14.244 Å, c = 12.927 Å
Zr ×16 at 0.3868 0.4318 0.3859
Zr ×8 at 0.0000 0.6442 0.1053
Co ×4 at 0.0000 0.0000 0.5000
I ×16 at 0.8743 0.5898 0.2526
I ×16 at 0.8738 0.7539 0.4923
I ×8 at 0.2500 0.3449 0.2500
I ×8 at 0.2448 0.5000 0.5000
I ×8 at 0.0000 0.8430 0.2335
Volume 731.5 Å³ per formula unit, formation energy -504 kcal/mol

Relaxed crystal structures (±5 kJ/mol per atom)

CoIn3
Space group P4_2/mnm (No. 136), 16 atoms in the conventional cell
Cell: a = 6.782 Å, c = 7.029 Å
In ×4 at 0.5000 0.0000 0.0000; neighbours 2 Co at 2.58 Å, 10 In at 3.09–3.51 Å
In ×8 at 0.6542 0.6542 0.2558; neighbours 3 Co at 2.59–2.69 Å, 6 In at 2.96–3.43 Å
Co ×4 at 0.8490 0.8490 0.0000; neighbours 8 In at 2.58–2.69 Å, 1 Co at 2.90 Å
Volume 80.8 Å³ per formula unit, formation energy -30 kJ/mol

---

CoIn2
Space group Fddd (No. 70), 48 atoms in the conventional cell, origin choice 2
Cell: a = 5.183 Å, b = 9.412 Å, c = 17.666 Å
In ×16 at 0.1250 0.6250 0.7139; neighbours 4 Co at 2.68–2.75 Å, 9 In at 2.97–3.38 Å
In ×16 at 0.3750 0.7164 0.8750; neighbours 4 Co at 2.65–2.72 Å, 9 In at 2.99–3.38 Å
Co ×16 at 0.3750 0.8750 0.7466; neighbours 8 In at 2.65–2.75 Å, 2 Co at 2.69 Å
Volume 53.9 Å³ per formula unit, formation energy -12 kJ/mol